## Crystal structure (computed, machine-learned potential, ±0.03 eV/atom)

NaMgTi3O7F
Space group Pmc2_1 (No. 26), 26 atoms in the conventional cell
Cell: a = 3.600 Å, b = 9.703 Å, c = 9.783 Å
Na ×2 at 0.0000 0.2266 0.4584
Mg ×2 at 0.0000 0.1999 0.8582
Ti ×2 at 0.5000 0.4672 0.8958
Ti ×2 at 0.5000 0.2895 0.1660
Ti ×2 at 0.0000 0.9713 0.6256
O ×2 at 0.5000 0.4698 0.0739
O ×2 at 0.5000 0.0915 0.1821
O ×2 at 0.5000 0.3440 0.3445
O ×2 at 0.0000 0.4231 0.8465
O ×2 at 0.0000 0.0170 0.9483
O ×2 at 0.0000 0.7412 0.6207
O ×2 at 0.0000 0.1464 0.6710
F ×2 at 0.5000 0.7505 0.4126
Volume 170.9 Å³ per formula unit, formation energy -3.080 eV/atom

## Crystal structures (±0.05 eV per atom)

Na4MgBi2O6
Space group P1 (No. 1), 13 atoms in the conventional cell
Cell: a = 5.958 Å, b = 6.213 Å, c = 6.329 Å, α = 117.61 °, β = 99.27 °, γ = 93.32 °
Na ×1 at 0.5536 0.0249 0.2303
Na ×1 at 0.4702 0.0279 0.7293
Na ×1 at 0.5603 0.5470 0.6403
Na ×1 at 0.0487 0.0082 0.0611
Mg ×1 at 0.4810 0.5319 0.0955
Bi ×1 at 0.0696 0.3626 0.6947
Bi ×1 at 0.9355 0.6217 0.3018
O ×1 at 0.3012 0.6865 0.9014
O ×1 at 0.6452 0.7630 0.4440
O ×1 at 0.7894 0.6862 0.0257
O ×1 at 0.2963 0.1901 0.4791
O ×1 at 0.2076 0.2773 0.9602
O ×1 at 0.7143 0.2937 0.1241
Volume 202.5 Å³ per formula unit, formation energy -21.42 eV per formula unit

---

Ca2ZnGa3
Space group Cm (No. 8), 12 atoms in the conventional cell
Cell: a = 10.586 Å, b = 4.460 Å, c = 7.303 Å, β = 133.39 °
Ca ×2 at 0.0428 0.5000 0.7932
Ca ×2 at 0.9556 0.5000 0.2063
Zn ×2 at 0.1663 0.0000 0.6084
Ga ×2 at 0.8409 0.0000 0.3948
Ga ×2 at 0.3341 0.5000 0.7806
Ga ×2 at 0.6598 0.5000 0.2168
Volume 125.3 Å³ per formula unit, formation energy -2.93 eV per formula unit